Crystal structures (computed, ±0.03 eV/atom)

Tb2ZrSe5
Space group Pnma (No. 62), 32 atoms in the conventional cell
Cell: a = 11.988 Å, b = 8.064 Å, c = 7.550 Å
Tb ×8 at 0.8211 0.0034 0.4741; neighbours 8 Se at 2.93–3.08 Å
Zr ×4 at 0.9935 0.7500 0.9213; neighbours 7 Se at 2.63–2.81 Å
Se ×8 at 0.5930 0.9610 0.3359; neighbours 2 Zr at 2.63–2.77 Å, 2 Tb at 2.93 Å
Se ×4 at 0.8188 0.7500 0.1681; neighbours 1 Zr at 2.80 Å, 4 Tb at 2.99–3.08 Å
Se ×4 at 0.4968 0.7500 0.9509; neighbours 1 Zr at 2.81 Å, 4 Tb at 2.96–2.99 Å
Se ×4 at 0.7096 0.7500 0.6883; neighbours 1 Zr at 2.72 Å, 4 Tb at 2.93–2.96 Å
Volume 182.5 Å³ per formula unit, formation energy -1.932 eV/atom

TeSe
Space group P1 (No. 1), 6 atoms in the conventional cell
Cell: a = 4.280 Å, b = 4.334 Å, c = 10.852 Å, α = 89.17 °, β = 89.54 °, γ = 61.05 °
Te ×1 at 0.9893 0.7329 0.9960; neighbours 1 Se at 2.63 Å
Te ×1 at 0.2587 0.0022 0.1764; neighbours 1 Se at 2.61 Å
Te ×1 at 0.2562 0.0086 0.6609; neighbours 2 Se at 2.59 Å
Se ×1 at 0.7541 0.2425 0.3431; neighbours 1 Se at 2.41 Å, 1 Te at 2.61 Å
Se ×1 at 0.7545 0.2359 0.8276; neighbours 2 Te at 2.61–2.63 Å
Se ×1 at 0.9872 0.7779 0.4960; neighbours 1 Se at 2.41 Å, 1 Te at 2.59 Å
Volume 58.7 Å³ per formula unit, formation energy -0.011 eV/atom